## Crystal structure (calculated, machine-learned potential, ±0.04 eV/atom)

### Th2BPO8
Space group P2_1/c (No. 14), 48 atoms in the conventional cell
Cell: a = 8.440 Å, b = 7.910 Å, c = 8.218 Å, β = 103.70 °
Th ×4 at 0.3153 0.8067 0.4564; neighbours 12 O at 2.23–3.22 Å
Th ×4 at 0.2595 0.1832 0.0768; neighbours 10 O at 2.36–3.34 Å
B ×4 at 0.4692 0.4412 0.2838; neighbours 4 O at 1.44–1.48 Å
P ×4 at 0.9568 0.0456 0.2833; neighbours 4 O at 1.52–1.55 Å
O ×4 at 0.4458 0.6070 0.3476; neighbours 1 B at 1.44 Å, 3 Th at 2.23–3.22 Å
O ×4 at 0.4120 0.4356 0.0987; neighbours 1 B at 1.48 Å, 3 Th at 2.36–2.65 Å
O ×4 at 0.3906 0.2994 0.3500; neighbours 1 B at 1.47 Å, 3 Th at 2.39–2.74 Å
O ×4 at 0.3537 0.9115 0.1769; neighbours 1 B at 1.47 Å, 3 Th at 2.37–2.53 Å
O ×4 at 0.8659 0.1900 0.3445; neighbours 1 P at 1.53 Å, 2 Th at 2.49–2.74 Å
O ×4 at 0.0683 0.3741 0.1442; neighbours 1 P at 1.52 Å, 2 Th at 2.37–3.19 Å
O ×4 at 0.1106 0.5467 0.4081; neighbours 1 P at 1.54 Å, 3 Th at 2.45–3.34 Å
O ×4 at 0.1433 0.0766 0.3269; neighbours 1 P at 1.55 Å, 3 Th at 2.62–2.80 Å
Volume 133.2 Å³ per formula unit, formation energy −3.490 eV/atom

* * *

## Crystal structure (±3 kJ/mol per atom)

### Zn3BPO7
Space group Cm (No. 8), 48 atoms in the conventional cell
Cell: a = 9.710 Å, b = 12.704 Å, c = 4.874 Å, β = 119.88 °
Zn ×4; neighbours 5 O at 1.98–2.12 Å
Zn ×4; neighbours 4 O at 1.99–2.02 Å
Zn ×4; neighbours 5 O at 2.01–2.10 Å
B ×4; neighbours 3 O at 1.37 Å
P ×2; neighbours 4 O at 1.52–1.54 Å
P ×2; neighbours 4 O at 1.54 Å
O ×4; neighbours 1 B at 1.37 Å, 2 Zn at 1.98–2.00 Å
O ×4; neighbours 1 P at 1.54 Å, 2 Zn at 1.99–2.09 Å
O ×4; neighbours 1 B at 1.38 Å, 2 Zn at 1.98–2.01 Å
O ×4; neighbours 1 P at 1.52 Å, 2 Zn at 2.00–2.12 Å
O ×4; neighbours 1 B at 1.38 Å, 2 Zn at 2.01 Å
O ×2; neighbours 1 P at 1.54 Å, 2 Zn at 2.02 Å
O ×2; neighbours 1 P at 1.53 Å, 2 Zn at 2.04 Å
O ×2; neighbours 1 P at 1.54 Å, 2 Zn at 2.10 Å
O ×2; neighbours 1 P at 1.54 Å, 2 Zn at 2.09 Å
Volume 130.3 Å³ per formula unit, formation energy -2652 kJ/mol